Lowest-energy products of mixtures of solids, 0 K (computed, from a machine-learned potential)

PCl3 + Cr -> P + CrCl3
Formation energies (eV): PCl3 -3.31; Cr 0.00; P 0.00; CrCl3 -5.73.
ΔE = 1×(0.00) + 1×(-5.73) − 1×(-3.31) − 1×(0.00) = -2.42 ± 0.1 eV

HgI2 + CdI2: no products of lower energy found

Np2O5 + CdO: no products of lower energy found

NaF + Ru: no products of lower energy found

* * *

2 PCl3 + 4 Ni -> 3 NiCl2 + NiP2   -4.36 ± 0.2 eV
ZrTe2 + MoTe2: no products of lower energy found
DyN + NH3: no products of lower energy found
Tb2Te3 + Ag2Te -> 2 TbAgTe2   -0.12 ± 0.2 eV
Ac2O3 + Ta: no products of lower energy found
4 CuSe + 2 Er2Se3 -> CuSe2 + ErSe2 + 3 CuErSe2   -0.16 ± 0.5 eV
WTe2 + CaTe: no products of lower energy found
CrO3 + 2 Er -> Cr + Er2O3   -13.61 ± 0.12 eV

* * *

PCl5 + ZnCl2: no products of lower energy found
Na2Te + In: no products of lower energy found
NiCl2 + NbCl5: no products of lower energy found
2 Sb2Se3 + 5 Ru → RuSe2 + 4 RuSbSe   -464 ± 60 kJ/mol
2 PbO2 + Nd2O3 → 2 NdO2 + Pb2O3   -4 ± 18 kJ/mol
Rh2S3 + Pr2S3: no products of lower energy found
LuN + Li3N: no products of lower energy found
PrF3 + Hg2F2: no products of lower energy found
K2O + Re: no products of lower energy found
CF4 + RuF4: no products of lower energy found

* * *

PCl5 + GdCl3: no products of lower energy found
TcF4 + PrF3: no products of lower energy found

* * *

12 PCl5 + 15 Re = 8 PCl3 + 12 ReCl3 + Re3P4   −1071 ± 80 kJ/mol
ZnS + 4 Pt = PtS + Pt3Zn   −12 ± 20 kJ/mol

* * *

Bond lengths by coordination number

| bond | neighbours | average length, median (Å) | average length, middle 80% (Å) | crystals | example |
| --- | --- | --- | --- | --- | --- |
| P–Cl | 4 | 1.94 | 1.93–1.94 | 29 | MoPCl9 |
| P–Cl | 6 | 2.14 | 2.13–2.14 | 7 | SnP4Cl24 |